Relaxed crystal structures (calculated, ±3 kJ/mol per atom)

### CsReOF6
Space group P2_1/c (No. 14), 36 atoms in the conventional cell
Cell: a = 7.954 Å, b = 7.036 Å, c = 10.449 Å, β = 92.83 °
Cs ×4 at 0.2064 0.2636 0.9969
Re ×4 at 0.7144 0.2091 0.7475
O ×4 at 0.5758 0.2373 0.8613
F ×4 at 0.7032 0.9374 0.7546
F ×4 at 0.8494 0.4195 0.8001
F ×4 at 0.1125 0.6196 0.6351
F ×4 at 0.3587 0.9224 0.8509
F ×4 at 0.8710 0.1657 0.6166
F ×4 at 0.4513 0.8754 0.3768
Volume 146.0 Å³ per formula unit, formation energy −2029 kJ/mol

### CsSO2F
Space group Pnma (No. 62), 20 atoms in the conventional cell
Cell: a = 7.748 Å, b = 6.631 Å, c = 7.836 Å
Cs ×4 at 0.3588 0.7500 0.8916
S ×4 at 0.9371 0.7500 0.1293
O ×8 at 0.0950 0.4326 0.7704
F ×4 at 0.7466 0.2500 0.5051
Volume 100.6 Å³ per formula unit, formation energy −956 kJ/mol

### Cs2Sb2SO5F6
Space group P4_12_12 (No. 92), 64 atoms in the conventional cell
Cell: a = 8.916 Å, c = 14.368 Å
Cs ×8 at 0.1560 0.3204 0.3728
Sb ×8 at 0.3657 0.1808 0.1193
S ×4 at 0.0462 0.0462 0.0000
O ×4 at 0.5372 0.5372 0.0000
O ×8 at 0.1042 0.1251 0.0838
O ×8 at 0.4256 0.3841 0.2442
F ×8 at 0.1165 0.4779 0.1787
F ×8 at 0.2884 0.0991 0.2335
F ×8 at 0.3620 0.0651 0.4229
Volume 285.5 Å³ per formula unit, formation energy −3112 kJ/mol

### CsSbSO4F2
Space group Pna2_1 (No. 33), 36 atoms in the conventional cell
Cell: a = 9.868 Å, b = 11.550 Å, c = 5.256 Å
Cs ×4 at 0.5165 0.6624 0.6016
Sb ×4 at 0.8294 0.5789 0.1145
S ×4 at 0.7027 0.8653 0.1640
O ×4 at 0.5830 0.8374 0.0138
O ×4 at 0.6541 0.9198 0.4099
O ×4 at 0.7728 0.7575 0.2497
O ×4 at 0.7966 0.9407 0.0325
F ×4 at 0.6349 0.5632 0.0809
F ×4 at 0.6741 0.1509 0.2853
Volume 149.8 Å³ per formula unit, formation energy −1799 kJ/mol